## Crystal structures (computed, ±3 kJ/mol per atom)

K3TlBr6
Space group Fm-3m (No. 225), 40 atoms in the conventional cell
Cell: a = 11.398 Å
K ×8 at 0.7500 0.7500 0.7500; neighbours 12 Br at 4.03 Å
K ×4 at 0.5000 0.0000 0.0000; neighbours 6 Br at 3.01 Å
Tl ×4 at 0.5000 0.0000 0.5000; neighbours 6 Br at 2.69 Å
Br ×24 at 0.2356 0.0000 0.0000; neighbours 1 Tl at 2.69 Å, 5 K at 3.01–4.03 Å
Volume 370.2 Å³ per formula unit, formation energy −1279 kJ/mol
Same arrangement of atoms: Rb3TbCl6, Na3VF6, Rb3YbF6, Cs3HoCl6

---

K2TlYBr6
Space group Fm-3m (No. 225), 40 atoms in the conventional cell
Cell: a = 11.704 Å
K ×8 at 0.7500 0.7500 0.7500; neighbours 12 Br at 4.14 Å
Y ×4 at 0.5000 0.5000 0.0000; neighbours 6 Br at 2.75 Å
Tl ×4 at 0.5000 0.5000 0.5000; neighbours 6 Br at 3.10 Å
Br ×24 at 0.2352 0.5000 0.5000; neighbours 1 Y at 2.75 Å, 1 Tl at 3.10 Å, 4 K at 4.14 Å
Volume 400.8 Å³ per formula unit, formation energy −1680 kJ/mol
Same arrangement of atoms: Cs2CuAlCl6, Ba2MgOsO6, Sr2YVO6, Sr2TbTiO6